Crystal structure (computed, machine-learned potential, ±0.03 eV per atom)

### LiFeSi2O6
Space group I4_1/a (No. 88), 160 atoms in the conventional cell
Cell: a = 11.933 Å, c = 14.028 Å
Li ×16; neighbours 3 O at 2.00–2.09 Å
Fe ×16; neighbours 4 O at 1.87–1.89 Å
Si ×16; neighbours 4 O at 1.62 Å
Si ×16; neighbours 4 O at 1.61 Å
O ×16; neighbours 1 Si at 1.62 Å, 1 Fe at 1.89 Å
O ×16; neighbours 2 Si at 1.62 Å
O ×16; neighbours 2 Si at 1.61 Å
O ×16; neighbours 1 Si at 1.62 Å, 1 Fe at 1.88 Å, 1 Li at 2.09 Å
O ×16; neighbours 1 Si at 1.62 Å, 1 Fe at 1.87 Å, 1 Li at 2.06 Å
O ×16; neighbours 1 Si at 1.62 Å, 1 Fe at 1.89 Å, 1 Li at 2.00 Å
Volume 124.8 Å³ per formula unit, formation energy -26.11 eV per formula unit


Crystal structure (±3 kJ/mol per atom)

### K4Li3Nb18W2P12O84
Space group Pm (No. 6), 123 atoms in the conventional cell
Cell: a = 10.395 Å, b = 10.426 Å, c = 15.553 Å, β = 90.34 °
K: neighbours 4 to 13 O at 2.70–3.46 Å
Li: neighbours 5 O at 2.01–2.14 Å
Nb: neighbours 6 O at 1.78–2.21 Å
P: neighbours 4 O at 1.51–1.55 Å
W: neighbours 6 O at 1.74–2.12 Å
O: neighbours 0 to 2 W at 1.74–2.12 Å, 0 to 2 Nb at 1.78–2.21 Å, 0 to 1 P at 1.51–1.55 Å, 0 to 2 K at 2.70–3.46 Å, 0 to 1 Li at 2.01–2.14 Å
Volume 1685.5 Å³ per formula unit, formation energy -32187 kJ/mol